Crystal structures (computed, from a machine-learned potential, ±0.05 eV/atom)

### CsMg6Cd
Space group Pm (No. 6), 16 atoms in the conventional cell
Cell: a = 5.467 Å, b = 4.962 Å, c = 18.997 Å, β = 97.72 °
Cs ×1 at 0.1238 0.5000 0.2113; neighbours 2 Cd at 3.70–4.65 Å, 7 Mg at 3.97–4.48 Å, 4 Cs at 4.96–5.47 Å
Cs ×1 at 0.6017 0.5000 0.7174; neighbours 1 Cd at 3.79 Å, 15 Mg at 3.87–4.76 Å, 4 Cs at 4.96–5.47 Å
Mg ×1 at 0.7761 0.5000 0.3815; neighbours 1 Cd at 3.03 Å, 6 Mg at 3.05–3.22 Å, 2 Cs at 3.97–4.48 Å
Mg ×1 at 0.3230 0.5000 0.4688; neighbours 2 Cd at 3.04–3.09 Å, 8 Mg at 3.04–3.22 Å, 1 Cs at 4.76 Å
Mg ×1 at 0.1772 0.0000 0.9830; neighbours 2 Cd at 2.98 Å, 9 Mg at 3.01–3.43 Å
Mg ×1 at 0.6932 0.0000 0.0638; neighbours 2 Cd at 2.91 Å, 5 Mg at 3.03–3.24 Å, 2 Cs at 4.22 Å
Mg ×1 at 0.9994 0.0000 0.4621; neighbours 9 Mg at 3.04–3.21 Å, 2 Cd at 3.06 Å
Mg ×1 at 0.4512 0.0000 0.3784; neighbours 7 Mg at 3.05–3.20 Å, 2 Cs at 4.23 Å
Mg ×1 at 0.2996 0.5000 0.8902; neighbours 1 Cd at 2.94 Å, 8 Mg at 3.08–3.35 Å, 2 Cs at 3.87–4.69 Å
Mg ×1 at 0.8661 0.5000 0.9834; neighbours 2 Cd at 2.88–3.08 Å, 8 Mg at 3.01–3.35 Å, 1 Cs at 4.37 Å
Mg ×1 at 0.5472 0.0000 0.5482; neighbours 2 Cd at 3.03 Å, 7 Mg at 3.07–3.21 Å, 2 Cs at 4.04 Å
Mg ×1 at 0.0732 0.0000 0.6302; neighbours 4 Mg at 3.08–3.22 Å, 2 Cd at 3.12 Å, 4 Cs at 4.00–4.09 Å
Mg ×1 at 0.6595 0.0000 0.8921; neighbours 9 Mg at 3.11–3.34 Å, 2 Cs at 4.12 Å
Mg ×1 at 0.1304 0.0000 0.8010; neighbours 6 Mg at 3.08–3.43 Å, 4 Cs at 3.97–4.05 Å
Cd ×1 at 0.4151 0.5000 0.0461; neighbours 7 Mg at 2.88–3.08 Å, 2 Cs at 3.70–4.65 Å
Cd ×1 at 0.8633 0.5000 0.5426; neighbours 9 Mg at 3.03–3.12 Å, 1 Cs at 3.79 Å
Volume 255.3 Å³ per formula unit, formation energy 0.133 eV/atom

---

### CsMg6Cd
Space group Pm (No. 6), 8 atoms in the conventional cell
Cell: a = 5.484 Å, b = 4.992 Å, c = 9.508 Å, β = 98.30 °
Cs ×1 at 0.8035 0.5000 0.5433; neighbours 11 Mg at 3.78–4.80 Å, 2 Cd at 4.16 Å, 4 Cs at 4.99–5.48 Å
Mg ×1 at 0.3868 0.5000 0.1865; neighbours 2 Cd at 2.96 Å, 7 Mg at 3.05–3.23 Å, 1 Cs at 3.81 Å
Mg ×1 at 0.8500 0.5000 0.0428; neighbours 8 Mg at 3.05–3.27 Å, 2 Cd at 3.07 Å, 2 Cs at 4.72–4.80 Å
Mg ×1 at 0.3092 0.5000 0.8588; neighbours 7 Mg at 3.01–3.27 Å, 2 Cs at 3.78–4.32 Å
Mg ×1 at 0.1522 0.0000 0.9979; neighbours 9 Mg at 3.01–3.23 Å, 2 Cd at 3.18–3.38 Å
Mg ×1 at 0.6202 0.0000 0.8568; neighbours 6 Mg at 3.02–3.21 Å, 1 Cd at 3.13 Å, 2 Cs at 4.12 Å
Mg ×1 at 0.1994 0.0000 0.3242; neighbours 2 Cd at 2.96–3.08 Å, 3 Mg at 3.06 Å, 4 Cs at 4.07–4.42 Å
Cd ×1 at 0.6786 0.0000 0.1897; neighbours 9 Mg at 2.96–3.38 Å, 2 Cs at 4.16 Å
Volume 257.6 Å³ per formula unit, formation energy 0.159 eV/atom

---

### Cs2Cd2Mo3O12
Space group P2_13 (No. 198), 76 atoms in the conventional cell
Cell: a = 11.231 Å
Cs ×4 at 0.4288 0.9288 0.5712; neighbours 15 O at 3.25–3.90 Å
Cs ×4 at 0.2008 0.7008 0.7992; neighbours 12 O at 3.22–3.92 Å
Cd ×4 at 0.9132 0.4132 0.0868; neighbours 6 O at 2.23–2.25 Å
Cd ×4 at 0.6438 0.1438 0.3562; neighbours 6 O at 2.26 Å
Mo ×12 at 0.2260 0.3700 0.9565; neighbours 4 O at 1.75–1.77 Å
O ×12 at 0.0748 0.3511 0.9890; neighbours 1 Mo at 1.75 Å, 1 Cd at 2.23 Å, 1 Cs at 3.28 Å
O ×12 at 0.2956 0.2319 0.9855; neighbours 1 Mo at 1.77 Å, 1 Cd at 2.25 Å, 3 Cs at 3.25–3.86 Å
O ×12 at 0.2456 0.4178 0.8076; neighbours 1 Mo at 1.77 Å, 1 Cd at 2.27 Å, 2 Cs at 3.22–3.90 Å
O ×12 at 0.2935 0.4765 0.0505; neighbours 1 Mo at 1.77 Å, 1 Cd at 2.26 Å, 3 Cs at 3.43–3.92 Å
Volume 354.1 Å³ per formula unit, formation energy -2.001 eV/atom

---

### Cs2CdP2O7
Space group Pnma (No. 62), 48 atoms in the conventional cell
Cell: a = 16.134 Å, b = 5.495 Å, c = 9.930 Å
Cs ×4 at 0.9222 0.7500 0.8516; neighbours 10 O at 3.10–3.72 Å
Cs ×4 at 0.6069 0.7500 0.9636; neighbours 9 O at 2.86–3.47 Å
Cd ×4 at 0.6903 0.7500 0.6054; neighbours 5 O at 2.16–2.23 Å
P ×4 at 0.5886 0.2500 0.7334; neighbours 4 O at 1.50–1.65 Å
P ×4 at 0.7688 0.2500 0.7640; neighbours 4 O at 1.51–1.61 Å
O ×4 at 0.6752 0.2500 0.8215; neighbours 2 P at 1.61–1.65 Å, 2 Cs at 3.28 Å
O ×8 at 0.7809 0.0214 0.6806; neighbours 1 P at 1.52 Å, 1 Cd at 2.22 Å, 2 Cs at 3.08–3.21 Å
O ×4 at 0.8226 0.2500 0.8887; neighbours 1 P at 1.51 Å, 1 Cd at 2.16 Å, 2 Cs at 3.20 Å
O ×8 at 0.5908 0.0204 0.6486; neighbours 1 P at 1.52 Å, 1 Cd at 2.23 Å, 3 Cs at 3.10–3.47 Å
O ×4 at 0.5229 0.2500 0.8402; neighbours 1 P at 1.50 Å, 5 Cs at 2.86–3.72 Å
Volume 220.1 Å³ per formula unit, formation energy -2.447 eV/atom